Crystal structures (computed, ±0.05 eV per atom)

NaAs
Space group P2_1/c (No. 14), 16 atoms in the conventional cell
Cell: a = 6.199 Å, b = 5.802 Å, c = 11.451 Å, β = 117.01 °
Na ×4 at 0.7197 0.6103 0.8304
Na ×4 at 0.7332 0.3384 0.5313
As ×4 at 0.8181 0.1079 0.7895
As ×4 at 0.8100 0.8404 0.6173
Volume 45.9 Å³ per formula unit, formation energy −0.93 eV per formula unit

---

ZnMn2O5
Space group Cmcm (No. 63), 32 atoms in the conventional cell
Cell: a = 3.617 Å, b = 9.504 Å, c = 11.295 Å
Mn ×8 at 0.5000 0.2268 0.0967
Zn ×4 at 0.0000 0.4216 0.2500
O ×4 at 0.0000 0.1912 0.7500
O ×8 at 0.5000 0.2292 0.5757
O ×8 at 0.5000 0.0522 0.1188
Volume 97.1 Å³ per formula unit, formation energy −12.37 eV per formula unit

---

TbRh3C
Space group Pm-3m (No. 221), 5 atoms in the conventional cell
Cell: a = 4.138 Å
Tb ×1 at 0.5000 0.5000 0.5000
Rh ×3 at 0.5000 0.0000 0.0000
C ×1 at 0.0000 0.0000 0.0000
Volume 70.9 Å³ per formula unit, formation energy −2.46 eV per formula unit
Same arrangement of atoms: ErRh3C, TaRu3C, LaPd3B